# Crystal structure (computed, ±0.05 eV/atom)

CdH8N2O10
Space group Fdd2 (No. 43), 168 atoms in the conventional cell
Cell: a = 5.759 Å, b = 25.267 Å, c = 10.744 Å
Cd ×8 at 0.7500 0.2500 0.7537; neighbours 8 O at 2.27–2.57 Å
H ×16 at 0.2583 0.0587 0.6942; neighbours 1 O at 0.97 Å
H ×16 at 0.7157 0.4986 0.7187; neighbours 1 O at 0.97 Å
H ×16 at 0.6037 0.1641 0.5928; neighbours 1 O at 0.98 Å
H ×16 at 0.3992 0.2005 0.6302; neighbours 1 O at 0.98 Å
N ×16 at 0.0824 0.1624 0.7500; neighbours 3 O at 1.23–1.26 Å
O ×16 at 0.1046 0.2036 0.6853; neighbours 1 N at 1.26 Å, 1 Cd at 2.47 Å
O ×16 at 0.8977 0.1570 0.8114; neighbours 1 N at 1.26 Å, 1 Cd at 2.57 Å
O ×16 at 0.2379 0.1290 0.7534; neighbours 1 N at 1.23 Å
O ×16 at 0.2447 0.0246 0.6537; neighbours 2 H at 0.97 Å, 1 Cd at 2.27 Å
O ×16 at 0.5611 0.2013 0.6024; neighbours 2 H at 0.98 Å, 1 Cd at 2.31 Å
Volume 195.4 Å³ per formula unit, formation energy -0.890 eV/atom

---

# Crystal structures (±5 kJ/mol per atom)

### KCeTe4
Space group C2 (No. 5), 24 atoms in the conventional cell
Cell: a = 8.480 Å, b = 17.544 Å, c = 6.122 Å, β = 106.60 °
K ×2 at 0.5000 0.6273 0.5000; neighbours 8 Te at 3.43–3.70 Å, 1 Ce at 4.31 Å, 2 K at 4.47 Å
K ×2 at 0.0000 0.6208 0.0000; neighbours 8 Te at 3.48–3.81 Å, 2 K at 4.47 Å, 1 Ce at 4.51 Å
Ce ×2 at 0.5000 0.3776 0.0000; neighbours 8 Te at 3.22–3.42 Å, 2 Ce at 4.47 Å, 1 K at 4.51 Å
Ce ×2 at 0.5000 0.8730 0.5000; neighbours 8 Te at 3.19–3.27 Å, 1 K at 4.31 Å, 2 Ce at 4.47 Å
Te ×4 at 0.7661 0.4638 0.7508; neighbours 1 Te at 2.83 Å, 2 Ce at 3.25–3.42 Å, 2 K at 3.48–3.70 Å
Te ×4 at 0.7410 0.5051 0.2959; neighbours 1 Te at 2.83 Å, 2 Ce at 3.19–3.22 Å, 2 K at 3.43–3.81 Å
Te ×4 at 0.3199 0.7681 0.0659; neighbours 1 Te at 2.78 Å, 2 Ce at 3.23–3.25 Å, 2 K at 3.63–3.68 Å
Te ×4 at 0.8256 0.7645 0.5801; neighbours 1 Te at 2.78 Å, 2 Ce at 3.25–3.27 Å, 2 K at 3.59 Å
Volume 218.2 Å³ per formula unit, formation energy -613 kJ/mol

### Li5Mn6B6O18
Space group P1 (No. 1), 35 atoms in the conventional cell
Cell: a = 5.197 Å, b = 5.788 Å, c = 13.024 Å, α = 97.77 °, β = 90.43 °, γ = 113.38 °
Li ×1 at 0.2545 0.7017 0.3549; neighbours 4 O at 1.86–1.99 Å
Li ×1 at 0.4038 0.6614 0.9780; neighbours 4 O at 1.88–2.02 Å
Li ×1 at 0.6022 0.3455 0.0235; neighbours 4 O at 1.89–1.98 Å
Li ×1 at 0.7525 0.3317 0.6423; neighbours 4 O at 1.87–2.06 Å
Li ×1 at 0.9339 0.0044 0.6862; neighbours 4 O at 1.91–2.01 Å
Mn ×1 at 0.5507 0.9692 0.2025; neighbours 5 O at 2.09–2.25 Å
Mn ×1 at 0.1145 0.3802 0.1384; neighbours 5 O at 2.08–2.29 Å
Mn ×1 at 0.7642 0.7091 0.4639; neighbours 5 O at 1.91–2.08 Å
Mn ×1 at 0.2292 0.2725 0.5229; neighbours 5 O at 2.05–2.28 Å
Mn ×1 at 0.8922 0.6213 0.8633; neighbours 5 O at 2.03–2.28 Å
Mn ×1 at 0.4509 0.0426 0.8022; neighbours 5 O at 2.05–2.29 Å
B ×1 at 0.3413 0.8259 0.5759; neighbours 3 O at 1.36–1.40 Å
B ×1 at 0.9848 0.8316 0.0868; neighbours 3 O at 1.37–1.39 Å
B ×1 at 0.6695 0.5131 0.2495; neighbours 3 O at 1.38 Å
B ×1 at 0.3302 0.4897 0.7509; neighbours 3 O at 1.37–1.39 Å
B ×1 at 0.0159 0.1727 0.9109; neighbours 3 O at 1.36–1.40 Å
B ×1 at 0.6567 0.1633 0.4276; neighbours 3 O at 1.33–1.42 Å
O ×1 at 0.1065 0.8810 0.5718; neighbours 1 B at 1.38 Å, 1 Li at 1.94 Å, 2 Mn at 2.08–2.28 Å
O ×1 at 0.2192 0.7722 0.0899; neighbours 1 B at 1.39 Å, 1 Li at 1.93 Å, 2 Mn at 2.09–2.29 Å
O ×1 at 0.9513 0.0023 0.1635; neighbours 1 B at 1.37 Å, 2 Mn at 2.08 Å
O ×1 at 0.5528 0.9483 0.6515; neighbours 1 B at 1.36 Å, 2 Li at 1.92–2.06 Å, 1 Mn at 2.09 Å
O ×1 at 0.7788 0.7103 0.0072; neighbours 1 B at 1.38 Å, 2 Li at 1.88–1.98 Å, 1 Mn at 2.03 Å
O ×1 at 0.3710 0.6574 0.4941; neighbours 1 B at 1.40 Å, 1 Li at 1.99 Å, 2 Mn at 1.99–2.14 Å
O ×1 at 0.4464 0.5843 0.2494; neighbours 1 B at 1.38 Å, 1 Li at 1.91 Å, 2 Mn at 2.08–2.25 Å
O ×1 at 0.3013 0.6564 0.8326; neighbours 1 B at 1.39 Å, 1 Li at 1.96 Å, 2 Mn at 2.10–2.15 Å
O ×1 at 0.8673 0.5963 0.3324; neighbours 1 B at 1.38 Å, 1 Li at 1.86 Å, 1 Mn at 1.91 Å
O ×1 at 0.1237 0.3750 0.6720; neighbours 1 B at 1.37 Å, 2 Li at 1.87–2.01 Å, 1 Mn at 2.09 Å
O ×1 at 0.7005 0.3540 0.1660; neighbours 1 B at 1.38 Å, 1 Li at 1.91 Å, 2 Mn at 2.13–2.17 Å
O ×1 at 0.5640 0.4325 0.7518; neighbours 1 B at 1.38 Å, 1 Li at 1.89 Å, 2 Mn at 2.07–2.29 Å
O ×1 at 0.6726 0.3728 0.5025; neighbours 1 B at 1.42 Å, 1 Li at 1.93 Å, 2 Mn at 1.95–2.17 Å
O ×1 at 0.2258 0.2861 0.9876; neighbours 1 B at 1.36 Å, 2 Li at 1.89–2.02 Å, 1 Mn at 2.11 Å
O ×1 at 0.4483 0.0643 0.3537; neighbours 1 B at 1.33 Å, 1 Li at 1.94 Å, 1 Mn at 2.10 Å
O ×1 at 0.0404 0.0058 0.8273; neighbours 1 B at 1.40 Å, 1 Li at 1.91 Å, 2 Mn at 2.09–2.17 Å
O ×1 at 0.7820 0.2303 0.9104; neighbours 1 B at 1.38 Å, 1 Li at 1.93 Å, 2 Mn at 2.05–2.28 Å
O ×1 at 0.8456 0.0559 0.4460; neighbours 1 B at 1.39 Å, 2 Mn at 1.93–2.05 Å
Volume 355.5 Å³ per formula unit, formation energy -8260 kJ/mol

### TiPdSi
Space group Pnma (No. 62), 12 atoms in the conventional cell
Cell: a = 6.315 Å, b = 3.760 Å, c = 7.362 Å
Ti ×4 at 0.0291 0.7500 0.3235; neighbours 5 Si at 2.63–2.74 Å, 6 Pd at 2.91–2.99 Å, 6 Ti at 3.23–3.76 Å
Si ×4 at 0.2560 0.7500 0.6258; neighbours 4 Pd at 2.40–2.50 Å, 5 Ti at 2.63–2.74 Å
Pd ×4 at 0.1456 0.7500 0.9381; neighbours 4 Si at 2.40–2.50 Å, 2 Pd at 2.78 Å, 6 Ti at 2.91–2.99 Å
Volume 43.7 Å³ per formula unit, formation energy -251 kJ/mol

### ScBiO3
Space group C2/c (No. 15), 40 atoms in the conventional cell
Cell: a = 9.855 Å, b = 5.806 Å, c = 10.027 Å, β = 108.19 °
Sc ×4 at 0.2500 0.2500 0.0000; neighbours 6 O at 2.08–2.14 Å
Sc ×4 at 0.5000 0.7478 0.2500; neighbours 6 O at 2.07–2.16 Å
Bi ×8 at 0.6366 0.3197 0.1353; neighbours 5 O at 2.15–2.90 Å
O ×8 at 0.3399 0.9648 0.1332; neighbours 2 Sc at 2.07–2.14 Å, 1 Bi at 2.18 Å
O ×8 at 0.1472 0.0315 0.8346; neighbours 2 Sc at 2.08–2.16 Å, 2 Bi at 2.15–2.90 Å
O ×8 at 0.4181 0.3188 0.9170; neighbours 2 Sc at 2.11 Å, 2 Bi at 2.19–2.55 Å
Volume 68.1 Å³ per formula unit, formation energy -1238 kJ/mol

### Hf6Rh7Ga16
Space group Fm-3m (No. 225), 116 atoms in the conventional cell
Cell: a = 12.207 Å
Hf ×24 at 0.0000 0.0000 0.6908; neighbours 8 Ga at 2.74–3.11 Å, 5 Rh at 3.14–3.78 Å, 4 Hf at 3.29 Å
Ga ×32 at 0.1217 0.1217 0.8783; neighbours 4 Rh at 2.57–2.67 Å, 6 Ga at 2.77–2.97 Å, 3 Hf at 3.11 Å
Ga ×32 at 0.3431 0.3431 0.6569; neighbours 3 Rh at 2.50 Å, 3 Hf at 2.74 Å, 3 Ga at 2.77 Å
Rh ×4 at 0.5000 0.5000 0.0000; neighbours 8 Ga at 2.57 Å, 6 Hf at 3.78 Å
Rh ×24 at 0.2500 0.7500 0.5000; neighbours 8 Ga at 2.50–2.67 Å, 4 Hf at 3.14 Å
Volume 454.8 Å³ per formula unit, formation energy -1949 kJ/mol

### CaHg2Bi
Space group I4/mmm (No. 139), 8 atoms in the conventional cell
Cell: a = 5.624 Å, c = 6.697 Å
Ca ×2 at 0.5000 0.5000 0.0000; neighbours 8 Hg at 3.27 Å, 6 Bi at 3.35–3.98 Å
Hg ×4 at 0.0000 0.5000 0.2500; neighbours 4 Bi at 3.27 Å, 4 Ca at 3.27 Å
Bi ×2 at 0.5000 0.5000 0.5000; neighbours 8 Hg at 3.27 Å, 6 Ca at 3.35–3.98 Å
Volume 105.9 Å³ per formula unit, formation energy -158 kJ/mol